Polymorphs of CeI3O9 (calculated, from a machine-learned potential, ±7 meV/atom)

1) P2_1/c, 198.7 Å³ per formula unit, relative energy 0 meV/atom; a = 8.850 Å, b = 5.904 Å, c = 16.742 Å, β = 114.7 °
   Ce: 9 O at 2.42–2.76 Å
   I: 3 to 4 O at 1.81–2.34 Å, 0 to 1 I at 3.31 Å
   O: 1 to 2 I at 1.81–2.34 Å, 0 to 2 Ce at 2.42–2.76 Å
2) P-1, 209.6 Å³ per formula unit, relative energy 175 meV/atom; a = 5.417 Å, b = 5.963 Å, c = 13.096 Å, α = 84.1 °, β = 88.1 °, γ = 85.3 °
   Ce: 7 O at 1.97–2.45 Å
   I: 3 O at 1.79–2.13 Å
   O: 1 I at 1.79–2.13 Å, 0 to 1 Ce at 1.97–2.45 Å

---

Polymorphs of CeIr2Si2 (±3 kJ/mol)

a) I4/mmm, 87.1 Å³ per formula unit, relative energy 89.9 kJ/mol
   Ce: 10 Ir at 3.24–3.65 Å, 8 Si at 3.24 Å, 4 Ce at 4.19 Å
   Si: 4 Ir at 2.40 Å, 4 Ce at 3.24 Å
   Ir: 4 Si at 2.40 Å, 1 Ir at 2.61 Å, 5 Ce at 3.24–3.65 Å
b) P4/nmm, 84.5 Å³ per formula unit, relative energy 7.4 kJ/mol
   Ce: 9 Ir at 3.15–3.64 Å, 9 Si at 3.17–3.78 Å, 4 Ce at 4.15 Å
   Si: 5 Ir at 2.40–2.43 Å, 5 Ce at 3.18–3.78 Å
   Si: 4 Ir at 2.42 Å, 4 Ce at 3.17 Å
   Ir: 5 Si at 2.40–2.42 Å, 5 Ce at 3.15–3.64 Å
   Ir: 4 Si at 2.43 Å, 4 Ir at 2.93 Å, 4 Ce at 3.26 Å
c) I4/mmm, 84.3 Å³ per formula unit, relative energy 0.0 kJ/mol
   Ce: 10 Si at 3.15–3.80 Å, 8 Ir at 3.25 Å, 4 Ce at 4.08 Å
   Si: 4 Ir at 2.40 Å, 1 Si at 2.52 Å, 5 Ce at 3.15–3.80 Å
   Ir: 4 Si at 2.40 Å, 4 Ir at 2.89 Å, 4 Ce at 3.25 Å

---

Polymorphs of CeIr3Si2 (±7 meV/atom)

A) Imma, 97.3 Å³ per formula unit, relative energy 0 meV/atom
   Ce: 6 Si at 3.15–3.35 Å, 12 Ir at 3.15–3.51 Å, 2 Ce at 3.60 Å
   Si: 6 Ir at 2.42–2.45 Å, 3 Ce at 3.15–3.35 Å
   Ir: 4 Si at 2.42 Å, 5 Ir at 2.81–3.15 Å, 4 Ce at 3.15–3.51 Å
   Ir: 4 Si at 2.45 Å, 4 Ir at 2.81 Å, 4 Ce at 3.19–3.45 Å

B) P6/mmm, 98.1 Å³ per formula unit, relative energy 27 meV/atom
   Ce: 6 Si at 3.21 Å, 12 Ir at 3.33 Å, 2 Ce at 3.68 Å
   Si: 6 Ir at 2.44 Å, 3 Ce at 3.21 Å
   Ir: 4 Si at 2.44 Å, 4 Ir at 2.78 Å, 4 Ce at 3.33 Å

---

Polymorphs of CeIr5 (±4 kJ/mol)

A) F-43m, 99.8 Å³ per formula unit, relative energy 127.5 kJ/mol; a = 7.364 Å
   Ce (0.250, 0.250, 0.250): 16 Ir at 3.06–3.19 Å
   Ir (0.500, 0.500, 0.000): 12 Ir at 3.05 Å, 4 Ce at 3.19 Å
   Ir (0.374, 0.626, 0.374): 9 Ir at 2.58–3.05 Å, 3 Ce at 3.06 Å

B) P6/mmm, 102.9 Å³ per formula unit, relative energy 0.0 kJ/mol; a = 5.244 Å, c = 4.322 Å
   Ce (0.000, 0.000, 0.000): 18 Ir at 3.03–3.40 Å, 2 Ce at 4.32 Å
   Ir (0.333, 0.667, 0.000): 9 Ir at 2.64–3.03 Å, 3 Ce at 3.03 Å
   Ir (0.500, 0.000, 0.500): 8 Ir at 2.62–2.64 Å, 4 Ce at 3.40 Å

---

Polymorphs of CeNbO4 (±7 meV/atom)

a) I4_1/a, 81.4 Å³ per formula unit, energy above the lowest 9 meV/atom
   Ce: 8 O at 2.46 Å
   Nb: 4 O at 1.86 Å
   O: 1 Nb at 1.86 Å, 2 Ce at 2.46 Å

b) C2/c, 79.9 Å³ per formula unit, energy above the lowest 0 meV/atom
   Ce: 8 O at 2.41–2.53 Å
   Nb: 6 O at 1.85–2.40 Å
   O: 1 Nb at 1.85 Å, 2 Ce at 2.41–2.48 Å
   O: 2 Nb at 1.93–2.40 Å, 2 Ce at 2.44–2.53 Å

---

Polymorphs of CeNi2As2 (±0.8 kcal/mol)

1) P4/nmm, 82.6 Å³ per formula unit, energy above the lowest 0.0 kcal/mol; a = 4.201 Å, c = 9.357 Å; origin choice 2
   Ce (0.750, 0.750, 0.253): 9 Ni at 3.12–3.46 Å, 9 As at 3.16–3.52 Å, 4 Ce at 4.20 Å
   Ni (0.750, 0.750, 0.883): 5 As at 2.37 Å, 5 Ce at 3.23–3.46 Å
   Ni (0.750, 0.250, 0.500): 4 As at 2.42 Å, 4 Ni at 2.97 Å, 4 Ce at 3.12 Å
   As (0.250, 0.250, 0.371): 5 Ni at 2.37–2.42 Å, 5 Ce at 3.17–3.52 Å
   As (0.750, 0.250, 0.000): 4 Ni at 2.37 Å, 4 Ce at 3.16 Å
2) I4/mmm, 82.8 Å³ per formula unit, energy above the lowest 3.5 kcal/mol; a = 4.092 Å, c = 9.895 Å
   Ce (0.000, 0.000, 0.000): 10 As at 3.17–3.64 Å, 8 Ni at 3.21 Å, 4 Ce at 4.09 Å
   Ni (0.500, 0.000, 0.250): 4 As at 2.36 Å, 4 Ni at 2.89 Å, 4 Ce at 3.21 Å
   As (0.500, 0.500, 0.132): 4 Ni at 2.36 Å, 1 As at 2.61 Å, 5 Ce at 3.17–3.64 Å